Lowest-energy products of mixtures of solids, 0 K (computed, machine-learned potential)

InBr3 + Cr = CrInBr3   -54 ± 10 kJ/mol
Cr2Te3 + Na2Te: no products of lower energy found
LaI3 + TcI4: no products of lower energy found
LuF3 + Fe: no products of lower energy found

Lu2O3 + SrO -> SrLu2O4
Formation energies (kcal/mol): Lu2O3 -458; SrO -142; SrLu2O4 -604.
ΔE = 1×(-604) − 1×(-458) − 1×(-142) = -4 ± 3 kcal/mol

3 PbCl2 + 2 Pr -> 3 Pb + 2 PrCl3
Formation energies (kcal/mol): PbCl2 -85.7; Pr 0.0; Pb 0.0; PrCl3 -248.9.
ΔE = 3×(0.0) + 2×(-248.9) − 3×(-85.7) − 2×(0.0) ≈ -241 ± 5 kcal/mol

MnS + RuS2: no products of lower energy found

Rh2S3 + HfS2: no products of lower energy found

USe3 + Fe -> FeUSe3
Formation energies (kcal/mol): USe3 -115.3; Fe 0.0; FeUSe3 -124.7.
ΔE = 1×(-124.7) − 1×(-115.3) − 1×(0.0) ≈ -9 ± 4 kcal/mol

CeCl3 + Re: no products of lower energy found

Bi2Se3 + Ho2Se3: no products of lower energy found

Bi2S3 + Gd2S3: no products of lower energy found

YF3 + SnF2: no products of lower energy found
Al2S3 + Mo: no products of lower energy found
Lu2O3 + PuO2: no products of lower energy found
Pr2Se3 + Y2Se3: no products of lower energy found
Tm2Te3 + 6 Rb → 2 Tm + 3 Rb2Te   -56 ± 10 kcal/mol
AlCl3 + CCl3: no products of lower energy found

2 GdBr3 + 2 Y -> Gd2Br3 + Y2Br3   -59 ± 19 kJ/mol
RuF4 + 2 Be -> Ru + 2 BeF2   -1276 ± 13 kJ/mol
2 UN2 + 5 Mn -> Mn4N + MnU2N3   -60 ± 90 kJ/mol
CCl3 + Al -> C + AlCl3   -600 ± 10 kJ/mol
La2Se3 + Tb -> 2 LaSe + TbSe   -139 ± 20 kJ/mol
LuN + CeN: no products of lower energy found
CCl4 + DyCl3: no products of lower energy found
AsF3 + HoF3: no products of lower energy found

DyBr3 + SnBr4: no products of lower energy found
CeCl3 + Au: no products of lower energy found
Sm2O3 + 2 PtO2 → Sm2Pt2O7   -1.82 ± 0.18 eV
Tb2O3 + TcO2: no products of lower energy found
2 YbCl3 + 3 Eu → 2 Yb + 3 EuCl2   -6.42 ± 0.2 eV
Zr3N4 + 4 Lu → 3 Zr + 4 LuN   -4.25 ± 0.9 eV

Pr2S3 + Fe: no products of lower energy found
Hg2Cl2 + RhCl3: no products of lower energy found
Co2S3 + TcS2: no products of lower energy found
ZrBr4 + TiBr4: no products of lower energy found
HfF4 + Tl: no products of lower energy found
GeF4 + ErF3: no products of lower energy found
3 UF6 + 2 Mo ⟶ 2 MoF3 + 3 UF4   -217 ± 10 kcal/mol
3 CoS + 2 Ce ⟶ 3 Co + Ce2S3   -225 ± 6 kcal/mol
LuCl3 + Hg: no products of lower energy found
SrO + 2 Li ⟶ Sr + Li2O   -2 ± 1.8 kcal/mol